## Crystal structure (calculated, machine-learned potential, ±1.2 kcal/mol per atom)

### CsMg6C
Space group C2 (No. 5), 16 atoms in the conventional cell
Cell: a = 5.794 Å, b = 23.906 Å, c = 3.441 Å, β = 108.84 °
Cs ×2 at 0.0000 0.7833 0.0000
Mg ×4 at 0.7377 0.5393 0.8730
Mg ×4 at 0.2578 0.9404 0.3753
Mg ×2 at 0.0000 0.6339 0.5000
Mg ×2 at 0.5000 0.6573 0.5000
C ×2 at 0.5000 0.9637 0.0000
Volume 225.5 Å³ per formula unit, formation energy 60 kcal/mol